# Crystal structures (computed, from a machine-learned potential, ±5 kJ/mol per atom)

### CuGdS2
Space group P2_1/c (No. 14), 16 atoms in the conventional cell
Cell: a = 6.391 Å, b = 7.012 Å, c = 6.707 Å, β = 98.10 °
Gd ×4 at 0.3062 0.9499 0.6968; neighbours 7 S at 2.77–2.95 Å
Cu ×4 at 0.9156 0.8411 0.9441; neighbours 4 S at 2.31–2.43 Å
S ×4 at 0.9075 0.3873 0.2178; neighbours 3 Cu at 2.32–2.43 Å, 3 Gd at 2.81–2.95 Å
S ×4 at 0.5756 0.7728 0.0003; neighbours 1 Cu at 2.31 Å, 4 Gd at 2.77–2.84 Å
Volume 74.4 Å³ per formula unit, formation energy -633 kJ/mol

### MgCo2Ti4O10
Space group Amm2 (No. 38), 34 atoms in the conventional cell
Cell: a = 9.878 Å, b = 3.733 Å, c = 9.932 Å
Mg ×2 at 0.0000 0.5000 0.0546; neighbours 5 O at 1.95–2.28 Å
Ti ×4 at 0.3159 0.0000 0.1225; neighbours 6 O at 1.81–2.17 Å
Ti ×4 at 0.8150 0.5000 0.3570; neighbours 6 O at 1.88–2.18 Å, 2 Co at 2.68 Å
Co ×2 at 0.0000 0.0000 0.2985; neighbours 4 O at 1.93–1.98 Å, 4 Ti at 2.68 Å
Co ×2 at 0.5000 0.5000 0.2988; neighbours 6 O at 1.99–2.29 Å
O ×4 at 0.8690 0.0000 0.0383; neighbours 2 Ti at 1.88–2.01 Å, 2 Mg at 2.28 Å
O ×4 at 0.7998 0.0000 0.3077; neighbours 3 Ti at 1.94–2.17 Å, 1 Co at 1.98 Å
O ×2 at 0.5000 0.0000 0.2060; neighbours 2 Ti at 2.00 Å, 2 Co at 2.08 Å
O ×2 at 0.0000 0.5000 0.2507; neighbours 2 Co at 1.93 Å, 1 Mg at 1.95 Å, 2 Ti at 2.11 Å
O ×4 at 0.3051 0.5000 0.1731; neighbours 3 Ti at 1.94–2.18 Å, 1 Co at 2.29 Å
O ×4 at 0.6363 0.5000 0.4468; neighbours 2 Ti at 1.81–1.98 Å, 1 Co at 1.99 Å
Volume 183.1 Å³ per formula unit, formation energy -4381 kJ/mol

### CaCrH2O5
Space group Pbca (No. 61), 72 atoms in the conventional cell
Cell: a = 7.956 Å, b = 8.056 Å, c = 12.672 Å
Ca ×8 at 0.2647 0.5946 0.3292; neighbours 8 O at 2.35–2.68 Å
Cr ×8 at 0.1287 0.8823 0.1241; neighbours 4 O at 1.62–1.67 Å
H ×8 at 0.5683 0.8389 0.0345; neighbours 1 O at 0.98 Å
H ×8 at 0.4825 0.8318 0.1439; neighbours 1 O at 0.98 Å
O ×8 at 0.4946 0.2773 0.6001; neighbours 1 Cr at 1.65 Å, 1 Ca at 2.35 Å
O ×8 at 0.7078 0.5506 0.9861; neighbours 1 Cr at 1.62 Å, 1 Ca at 2.41 Å
O ×8 at 0.2826 0.8282 0.2064; neighbours 1 Cr at 1.67 Å, 2 Ca at 2.45–2.68 Å
O ×8 at 0.0253 0.0308 0.1870; neighbours 1 Cr at 1.66 Å, 2 Ca at 2.37–2.51 Å
O ×8 at 0.0925 0.8446 0.3901; neighbours 2 H at 0.98 Å, 2 Ca at 2.44–2.55 Å
Volume 101.5 Å³ per formula unit, formation energy -1727 kJ/mol